Relaxed crystal structures (computed, ±0.05 eV per atom)

Li2ErCPO7
Space group P2_1/m (No. 11), 24 atoms in the conventional cell
Cell: a = 4.662 Å, b = 6.585 Å, c = 9.413 Å, β = 97.39 °
Li ×4 at 0.2064 0.4997 0.8338
Er ×2 at 0.7404 0.2500 0.6277
P ×2 at 0.7493 0.7500 0.6112
C ×2 at 0.7215 0.2500 0.9242
O ×2 at 0.3109 0.7500 0.9447
O ×2 at 0.9710 0.2500 0.8800
O ×2 at 0.4994 0.2500 0.8242
O ×4 at 0.8783 0.9395 0.6876
O ×2 at 0.2037 0.2500 0.5492
O ×2 at 0.4184 0.7500 0.6053
Volume 143.3 Å³ per formula unit, formation energy -31.92 eV per formula unit

ZnSb2O4
Space group C2/m (No. 12), 14 atoms in the conventional cell
Cell: a = 10.144 Å, b = 3.250 Å, c = 6.728 Å, β = 115.93 °
Zn ×2 at 0.0000 0.0000 0.5000
Sb ×4 at 0.7067 0.5000 0.2318
O ×4 at 0.1796 0.0000 0.8066
O ×4 at 0.1298 0.5000 0.4635
Volume 99.7 Å³ per formula unit, formation energy -10.35 eV per formula unit

NaYP4O12
Space group P2_1/c (No. 14), 72 atoms in the conventional cell
Cell: a = 7.127 Å, b = 12.931 Å, c = 11.932 Å, β = 126.03 °
Na ×4 at 0.0627 0.2212 0.5622
Y ×4 at 0.4632 0.2824 0.9766
P ×4 at 0.9952 0.1028 0.7449
P ×4 at 0.4312 0.0907 0.1999
P ×4 at 0.6563 0.3709 0.3047
P ×4 at 0.1133 0.6148 0.2370
O ×4 at 0.1002 0.3527 0.8978
O ×4 at 0.7785 0.3100 0.6477
O ×4 at 0.8066 0.1091 0.5938
O ×4 at 0.3627 0.1100 0.2939
O ×4 at 0.7952 0.8324 0.2034
O ×4 at 0.6498 0.0218 0.8675
O ×4 at 0.6538 0.8362 0.9167
O ×4 at 0.3308 0.7866 0.1065
O ×4 at 0.4757 0.3680 0.1530
O ×4 at 0.2935 0.5798 0.2067
O ×4 at 0.9068 0.1277 0.8366
O ×4 at 0.0765 0.9874 0.7938
Volume 222.3 Å³ per formula unit, formation energy -50.15 eV per formula unit

Li2VBO4
Space group Pmn2_1 (No. 31), 16 atoms in the conventional cell
Cell: a = 5.801 Å, b = 5.360 Å, c = 4.540 Å
Li ×4 at 0.7556 0.8431 0.4864
V ×2 at 0.5000 0.3624 0.4719
B ×2 at 0.5000 0.6775 0.0055
O ×2 at 0.5000 0.6833 0.3306
O ×2 at 0.5000 0.4073 0.9114
O ×4 at 0.7879 0.1933 0.4039
Volume 70.6 Å³ per formula unit, formation energy -19.79 eV per formula unit

DyErO3
Space group P6_3cm (No. 185), 30 atoms in the conventional cell
Cell: a = 6.361 Å, c = 12.561 Å
Dy ×4 at 0.6667 0.3333 0.7316
Dy ×2 at 0.0000 0.0000 0.7651
Er ×6 at 0.6669 0.6669 0.9964
O ×6 at 0.6947 0.6947 0.1703
O ×6 at 0.6360 0.6360 0.8239
O ×4 at 0.6667 0.3333 0.5247
O ×2 at 0.0000 0.0000 0.9619
Volume 73.4 Å³ per formula unit, formation energy -19.13 eV per formula unit
Same arrangement of atoms: LuAlO3, HoErO3, YInO3, LuGaO3

NbMoN3
Space group P-1 (No. 2), 20 atoms in the conventional cell
Cell: a = 5.384 Å, b = 5.834 Å, c = 8.221 Å, α = 104.05 °, β = 106.42 °, γ = 101.85 °
Nb ×2 at 0.0909 0.3903 0.1661
Nb ×2 at 0.4956 0.2079 0.9206
Mo ×2 at 0.6652 0.5048 0.4075
Mo ×2 at 0.7232 0.0867 0.6239
N ×2 at 0.8823 0.2708 0.8920
N ×2 at 0.5363 0.5576 0.8642
N ×2 at 0.3722 0.1340 0.6352
N ×2 at 0.7122 0.7503 0.6456
N ×2 at 0.2504 0.8870 0.8739
N ×2 at 0.0615 0.6243 0.4070
Volume 57.4 Å³ per formula unit, formation energy -1.89 eV per formula unit